## Relaxed crystal structures (calculated, machine-learned potential, ±1.2 kcal/mol per atom)

### Gd3B2O6F3
Space group C2/c (No. 15), 56 atoms in the conventional cell
Cell: a = 12.646 Å, b = 6.178 Å, c = 8.235 Å, β = 97.36 °
Gd ×8 at 0.6772 0.8936 0.6783; neighbours 2 F at 2.27–2.51 Å, 7 O at 2.31–2.61 Å
Gd ×4 at 0.5000 0.3996 0.7500; neighbours 4 O at 2.34 Å, 5 F at 2.35–2.59 Å
B ×8 at 0.6802 0.4081 0.5220; neighbours 3 O at 1.37–1.39 Å
O ×8 at 0.7395 0.0561 0.9251; neighbours 1 B at 1.39 Å, 3 Gd at 2.31–2.53 Å
O ×8 at 0.8513 0.8954 0.1433; neighbours 1 B at 1.37 Å, 3 Gd at 2.34–2.61 Å
O ×8 at 0.8502 0.7701 0.8624; neighbours 1 B at 1.37 Å, 3 Gd at 2.35–2.61 Å
F ×8 at 0.9481 0.8227 0.4614; neighbours 3 Gd at 2.27–2.59 Å
F ×4 at 0.0000 0.5194 0.7500; neighbours 3 Gd at 2.35–2.51 Å
Volume 159.5 Å³ per formula unit, formation energy -1190 kcal/mol

### Dy3Cu2Ga4
Space group Cm (No. 8), 36 atoms in the conventional cell
Cell: a = 10.336 Å, b = 4.337 Å, c = 15.803 Å, β = 105.64 °
Dy ×2 at 0.8946 0.5000 0.0780; neighbours 5 Cu at 2.93–3.15 Å, 7 Ga at 2.98–3.24 Å, 8 Dy at 3.41–4.73 Å
Dy ×2 at 0.0574 0.0000 0.4005; neighbours 4 Cu at 2.94–3.22 Å, 8 Ga at 3.01–3.14 Å, 6 Dy at 3.56–4.34 Å
Dy ×2 at 0.2287 0.5000 0.7390; neighbours 9 Ga at 2.98–3.19 Å, 3 Cu at 3.08–3.21 Å, 8 Dy at 3.55–4.78 Å
Dy ×2 at 0.7755 0.5000 0.2594; neighbours 6 Cu at 2.96–3.14 Å, 6 Ga at 3.01–3.19 Å, 8 Dy at 3.41–4.73 Å
Dy ×2 at 0.9427 0.0000 0.5939; neighbours 3 Cu at 2.97–3.05 Å, 9 Ga at 2.99–3.26 Å, 6 Dy at 3.56–4.34 Å
Dy ×2 at 0.1092 0.5000 0.9293; neighbours 9 Ga at 2.99–3.26 Å, 3 Cu at 2.99–3.03 Å, 8 Dy at 3.55–4.78 Å
Ga ×2 at 0.1151 0.5000 0.5372; neighbours 1 Cu at 2.50 Å, 3 Ga at 2.57–2.90 Å, 6 Dy at 3.01–3.26 Å
Ga ×2 at 0.2821 0.0000 0.8733; neighbours 1 Cu at 2.50 Å, 3 Ga at 2.57–2.96 Å, 6 Dy at 2.98–3.26 Å
Ga ×2 at 0.5974 0.5000 0.0721; neighbours 3 Cu at 2.49–2.87 Å, 1 Ga at 2.55 Å, 6 Dy at 3.03–3.16 Å
Ga ×2 at 0.7632 0.0000 0.4050; neighbours 2 Cu at 2.48 Å, 2 Ga at 2.57–2.90 Å, 6 Dy at 3.02–3.19 Å
Ga ×2 at 0.9328 0.5000 0.7386; neighbours 2 Cu at 2.48 Å, 2 Ga at 2.58–2.96 Å, 6 Dy at 3.03–3.17 Å
Ga ×2 at 0.0739 0.5000 0.2606; neighbours 3 Cu at 2.50–2.80 Å, 1 Ga at 2.57 Å, 6 Dy at 2.98–3.13 Å
Ga ×2 at 0.2433 0.0000 0.5938; neighbours 3 Ga at 2.57 Å, 1 Cu at 2.76 Å, 6 Dy at 2.99–3.19 Å
Ga ×2 at 0.4106 0.5000 0.9291; neighbours 3 Ga at 2.55–2.57 Å, 1 Cu at 2.79 Å, 6 Dy at 2.99–3.24 Å
Cu ×2 at 0.7061 0.0000 0.1278; neighbours 3 Ga at 2.49–2.80 Å, 1 Cu at 2.59 Å, 6 Dy at 2.96–3.15 Å
Cu ×2 at 0.8695 0.5000 0.4610; neighbours 4 Ga at 2.48–2.76 Å, 6 Dy at 2.97–3.22 Å
Cu ×2 at 0.0377 0.0000 0.7941; neighbours 4 Ga at 2.48–2.79 Å, 6 Dy at 2.99–3.21 Å
Cu ×2 at 0.9603 0.0000 0.2074; neighbours 3 Ga at 2.50–2.87 Å, 1 Cu at 2.59 Å, 6 Dy at 2.93–3.14 Å
Volume 170.6 Å³ per formula unit, formation energy -134 kcal/mol